Crystal structures (computed, ±0.7 kcal/mol per atom)

### Na2CoCrF7
Space group C2/c (No. 15), 176 atoms in the conventional cell
Cell: a = 12.495 Å, b = 7.278 Å, c = 24.304 Å, β = 99.53 °
Na ×8 at 0.2525 0.0487 0.7509; neighbours 8 F at 2.26–2.84 Å
Na ×8 at 0.8743 0.0101 0.6217; neighbours 8 F at 2.14–2.81 Å
Na ×4 at 0.5000 0.0000 0.5000; neighbours 8 F at 2.17–2.76 Å
Na ×4 at 0.5000 0.7130 0.2500; neighbours 8 F at 2.37–2.80 Å
Na ×4 at 0.2500 0.7500 0.5000; neighbours 8 F at 2.40–2.81 Å
Na ×4 at 0.5000 0.5000 0.0000; neighbours 8 F at 2.39–2.78 Å
Cr ×8 at 0.6264 0.2637 0.6253; neighbours 6 F at 1.90–1.92 Å
Cr ×4 at 0.5000 0.7495 0.7500; neighbours 6 F at 1.89–1.92 Å
Cr ×4 at 0.7500 0.7500 0.5000; neighbours 6 F at 1.89–1.92 Å
Co ×8 at 0.3776 0.9905 0.1278; neighbours 6 F at 1.98–2.03 Å
Co ×8 at 0.3734 0.7619 0.8742; neighbours 6 F at 1.98–2.02 Å
F ×8 at 0.9187 0.0593 0.7094; neighbours 1 Cr at 1.89 Å, 3 Na at 2.14–2.49 Å
F ×8 at 0.2679 0.1930 0.1096; neighbours 1 Cr at 1.90 Å, 1 Co at 2.01 Å, 2 Na at 2.53–2.67 Å
F ×8 at 0.7217 0.1881 0.8453; neighbours 2 Co at 1.98 Å, 2 Na at 2.62–2.81 Å
F ×8 at 0.6409 0.7773 0.5450; neighbours 1 Cr at 1.89 Å, 1 Co at 2.01 Å, 2 Na at 2.51–2.78 Å
F ×8 at 0.8302 0.0389 0.0318; neighbours 1 Cr at 1.92 Å, 3 Na at 2.19–2.40 Å
F ×8 at 0.3346 0.3093 0.7961; neighbours 1 Cr at 1.92 Å, 3 Na at 2.26–2.51 Å
F ×8 at 0.4111 0.7768 0.4536; neighbours 1 Cr at 1.92 Å, 3 Na at 2.17–2.48 Å
F ×8 at 0.6800 0.9782 0.1419; neighbours 1 Cr at 1.90 Å, 1 Co at 2.02 Å, 2 Na at 2.56–2.61 Å
F ×8 at 0.5259 0.8312 0.9012; neighbours 2 Co at 1.98 Å, 2 Na at 2.75 Å
F ×8 at 0.4191 0.0551 0.2096; neighbours 1 Cr at 1.92 Å, 1 Co at 2.03 Å, 2 Na at 2.57–2.80 Å
F ×8 at 0.3877 0.2491 0.2934; neighbours 1 Cr at 1.89 Å, 1 Co at 2.00 Å, 2 Na at 2.40–2.84 Å
F ×8 at 0.0713 0.0041 0.6083; neighbours 1 Cr at 1.90 Å, 1 Co at 2.02 Å, 2 Na at 2.54–2.63 Å
F ×8 at 0.6629 0.9189 0.4532; neighbours 1 Cr at 1.89 Å, 1 Co at 2.02 Å, 2 Na at 2.56–2.81 Å
F ×8 at 0.5144 0.7834 0.3581; neighbours 1 Cr at 1.90 Å, 1 Co at 2.01 Å, 2 Na at 2.55–2.65 Å
Volume 136.2 Å³ per formula unit, formation energy -724 kcal/mol

### RbCoCrF6
Space group Imma (No. 74), 36 atoms in the conventional cell
Cell: a = 7.184 Å, b = 7.270 Å, c = 10.277 Å
Rb ×4 at 0.0000 0.7500 0.6144; neighbours 12 F at 2.92–3.64 Å
Cr ×4 at 0.5000 0.5000 0.5000; neighbours 6 F at 1.89–1.91 Å
Co ×4 at 0.2500 0.2500 0.7500; neighbours 6 F at 1.98–2.04 Å
F ×4 at 0.5000 0.7500 0.5573; neighbours 2 Cr at 1.91 Å, 3 Rb at 3.37–3.64 Å
F ×4 at 0.0000 0.2500 0.6695; neighbours 2 Co at 1.98 Å, 1 Rb at 2.92 Å
F ×16 at 0.8106 0.4577 0.8763; neighbours 1 Cr at 1.89 Å, 1 Co at 2.04 Å, 2 Rb at 3.08–3.64 Å
Volume 134.2 Å³ per formula unit, formation energy -586 kcal/mol

### Li10Co3Cr2Fe3O16
Space group P1 (No. 1), 34 atoms in the conventional cell
Cell: a = 5.814 Å, b = 5.843 Å, c = 9.602 Å, α = 90.17 °, β = 90.10 °, γ = 119.43 °
Li ×1 at 0.6166 0.7907 0.9554; neighbours 6 O at 1.92–2.42 Å
Li ×1 at 0.2037 0.3868 0.9575; neighbours 6 O at 1.91–2.40 Å
Li ×1 at 0.3398 0.6464 0.7330; neighbours 6 O at 2.06–2.19 Å
Li ×1 at 0.0143 0.0007 0.0220; neighbours 4 O at 1.82–1.86 Å
Li ×1 at 0.0106 0.9855 0.5180; neighbours 4 O at 1.83–1.87 Å
Li ×1 at 0.1943 0.7909 0.9499; neighbours 6 O at 1.88–2.43 Å
Li ×1 at 0.8135 0.1805 0.4497; neighbours 6 O at 1.91–2.36 Å
Li ×1 at 0.3910 0.1869 0.4475; neighbours 6 O at 1.89–2.40 Å
Li ×1 at 0.7957 0.5846 0.4519; neighbours 5 O at 1.92–2.40 Å
Li ×1 at 0.6755 0.3221 0.2332; neighbours 6 O at 2.07–2.22 Å
Cr ×1 at 0.6862 0.3319 0.9789; neighbours 6 O at 1.99–2.09 Å
Cr ×1 at 0.3441 0.6497 0.4748; neighbours 6 O at 1.99–2.05 Å
Fe ×1 at 0.1827 0.8256 0.2209; neighbours 6 O at 1.99–2.10 Å
Fe ×1 at 0.8410 0.6457 0.7193; neighbours 6 O at 2.00–2.06 Å
Fe ×1 at 0.3502 0.1537 0.7209; neighbours 6 O at 2.00–2.08 Å
Co ×1 at 0.6783 0.8279 0.2195; neighbours 6 O at 2.05–2.14 Å
Co ×1 at 0.8409 0.1515 0.7189; neighbours 6 O at 2.05–2.15 Å
Co ×1 at 0.1836 0.3368 0.2185; neighbours 6 O at 1.93–1.99 Å
O ×1 at 0.6758 0.8046 0.5901; neighbours 4 Li at 1.84–2.36 Å, 1 Cr at 2.01 Å, 1 Fe at 2.05 Å, 1 Co at 2.15 Å
O ×1 at 0.4873 0.4911 0.3410; neighbours 3 Li at 1.89–2.07 Å, 2 Co at 1.93–2.08 Å, 1 Cr at 1.99 Å
O ×1 at 0.3362 0.6516 0.1042; neighbours 3 Li at 1.94–2.05 Å, 2 Co at 1.95–2.05 Å, 1 Fe at 1.99 Å
O ×1 at 0.4918 0.9674 0.3507; neighbours 3 Li at 1.89–2.13 Å, 1 Fe at 2.00 Å, 1 Cr at 2.01 Å, 1 Co at 2.07 Å
O ×1 at 0.0293 0.0150 0.3277; neighbours 3 Li at 1.83–2.25 Å, 2 Co at 1.95–2.06 Å, 1 Fe at 2.01 Å
O ×1 at 0.0155 0.9797 0.8309; neighbours 4 Li at 1.84–2.40 Å, 2 Fe at 2.00 Å, 1 Co at 2.05 Å
O ×1 at 0.1870 0.3196 0.5933; neighbours 4 Li at 1.85–2.35 Å, 1 Cr at 2.03 Å, 1 Fe at 2.06 Å, 1 Co at 2.13 Å
O ×1 at 0.0318 0.4971 0.3418; neighbours 3 Li at 1.95–2.08 Å, 1 Co at 1.97 Å, 1 Cr at 2.03 Å, 1 Fe at 2.04 Å
O ×1 at 0.8621 0.1791 0.0982; neighbours 4 Li at 1.82–2.42 Å, 2 Co at 1.99–2.14 Å, 1 Cr at 2.01 Å
O ×1 at 0.1766 0.8141 0.5988; neighbours 4 Li at 1.87–2.40 Å, 1 Cr at 2.05 Å, 2 Fe at 2.06–2.08 Å
O ×1 at 0.9898 0.4812 0.8472; neighbours 3 Li at 1.88–2.09 Å, 1 Cr at 1.99 Å, 1 Fe at 2.00 Å, 1 Co at 2.08 Å
O ×1 at 0.5164 0.0101 0.8531; neighbours 3 Li at 1.92–2.18 Å, 1 Fe at 2.01 Å, 1 Cr at 2.03 Å, 1 Co at 2.09 Å
O ×1 at 0.6717 0.3203 0.5993; neighbours 3 Li at 1.96–2.03 Å, 2 Fe at 2.01 Å, 1 Co at 2.05 Å
O ×1 at 0.8569 0.6646 0.0914; neighbours 4 Li at 1.84–2.28 Å, 1 Cr at 2.00 Å, 1 Fe at 2.06 Å, 1 Co at 2.12 Å
O ×1 at 0.5191 0.4782 0.8460; neighbours 3 Li at 1.93–2.06 Å, 1 Cr at 2.03 Å, 2 Fe at 2.04 Å
O ×1 at 0.3476 0.1716 0.1027; neighbours 4 Li at 1.86–2.43 Å, 1 Co at 1.99 Å, 1 Cr at 2.09 Å, 1 Fe at 2.10 Å
Volume 284.1 Å³ per formula unit, formation energy -1499 kcal/mol

* * *

MgCo3CrO8 polymorphs (±2 kcal/mol)

A) R-3m, 127.5 Å³ per formula unit, relative energy 3.3 kcal/mol; a = 5.686 Å, c = 13.662 Å
   Mg: 6 O at 2.05 Å
   Cr: 6 O at 1.95 Å
   Co: 6 O at 1.88–1.89 Å
   O: 2 to 3 Co at 1.88–1.89 Å, 0 to 1 Cr at 1.95 Å, 0 to 1 Mg at 2.05 Å
B) Cm, 128.5 Å³ per formula unit, relative energy 0.0 kcal/mol; a = 9.864 Å, b = 5.672 Å, c = 5.542 Å, β = 124.0 °
   Mg: 4 O at 1.92–1.94 Å
   Cr: 6 O at 1.84–1.97 Å, 1 Co at 2.58 Å
   Co: 6 O at 1.87–1.92 Å, 0 to 1 Cr at 2.58 Å
   O: 2 to 3 Co at 1.87–1.92 Å, 0 to 1 Cr at 1.84–1.97 Å, 0 to 1 Mg at 1.92–1.94 Å
C) C2/m, 126.2 Å³ per formula unit, relative energy 15.3 kcal/mol; a = 9.511 Å, b = 5.742 Å, c = 5.568 Å, β = 123.9 °
   Mg: 6 O at 2.06–2.08 Å
   Cr: 6 O at 1.88–1.91 Å
   Co: 6 O at 1.89–1.92 Å
   O: 2 to 3 Co at 1.89–1.92 Å, 0 to 1 Mg at 2.06–2.08 Å, 0 to 1 Cr at 1.88–1.91 Å

* * *

MgCo2CrO6 polymorphs (±7 meV/atom)

A) Cm, 96.3 Å³ per formula unit, relative energy 0 meV/atom
   Mg: 6 O at 2.02–2.10 Å
   Cr: 6 O at 1.85–2.02 Å
   Co: 6 O at 1.87–1.94 Å
   O: 1 to 3 Co at 1.87–1.94 Å, 0 to 2 Cr at 1.85–2.02 Å, 0 to 2 Mg at 2.02–2.10 Å
B) Cm, 99.4 Å³ per formula unit, relative energy 58 meV/atom
   Mg: 6 O at 2.04–2.15 Å
   Cr: 6 O at 1.80–2.05 Å
   Co: 6 O at 1.81–2.27 Å
   O: 0 to 2 Cr at 1.80–2.05 Å, 1 to 3 Co at 1.81–2.27 Å, 0 to 2 Mg at 2.04–2.15 Å
C) C2/m, 98.7 Å³ per formula unit, relative energy 11 meV/atom
   Mg: 6 O at 2.03–2.10 Å
   Cr: 6 O at 1.92–2.00 Å
   Co: 6 O at 1.86–1.94 Å
   O: 1 to 3 Co at 1.86–1.94 Å, 0 to 2 Cr at 1.92–2.00 Å, 0 to 2 Mg at 2.03–2.10 Å

* * *

Crystal structures (±0.7 kcal/mol per atom)

### Li4Co3Cr3Sb2O16
Space group Cm (No. 8), 56 atoms in the conventional cell
Cell: a = 9.940 Å, b = 5.747 Å, c = 9.365 Å, β = 90.72 °
Li ×2 at 0.1704 0.5000 0.1000
Li ×2 at 0.4942 0.5000 0.0080
Li ×2 at 0.4952 0.5000 0.5060
Li ×2 at 0.8366 0.5000 0.5954
Cr ×4 at 0.0846 0.7447 0.7857
Cr ×2 at 0.6692 0.5000 0.2859
Co ×2 at 0.3290 0.5000 0.7853
Co ×4 at 0.9146 0.7447 0.2857
Sb ×2 at 0.1673 0.5000 0.5092
Sb ×2 at 0.8340 0.5000 0.0131
O ×4 at 0.0804 0.7552 0.4038
O ×2 at 0.0183 0.5000 0.6545
O ×2 at 0.1702 0.5000 0.8937
O ×2 at 0.4951 0.5000 0.6917
O ×2 at 0.4950 0.5000 0.1930
O ×4 at 0.2447 0.7215 0.6594
O ×2 at 0.6630 0.5000 0.9077
O ×2 at 0.3358 0.5000 0.3987
O ×4 at 0.7620 0.7259 0.1600
O ×2 at 0.8375 0.5000 0.3897
O ×4 at 0.9165 0.7534 0.9028
O ×2 at 0.9832 0.5000 0.1657
Volume 267.5 Å³ per formula unit, formation energy -1265 kcal/mol

### Li4Co2Cr3Sb3O16
Space group Cm (No. 8), 56 atoms in the conventional cell
Cell: a = 10.332 Å, b = 5.996 Å, c = 9.662 Å, β = 90.57 °
Li ×2 at 0.1713 0.5000 0.0971
Li ×2 at 0.5103 0.5000 0.9948
Li ×2 at 0.5175 0.5000 0.5101
Li ×2 at 0.8343 0.5000 0.6319
Cr ×4 at 0.0828 0.7463 0.7853
Cr ×2 at 0.6686 0.5000 0.2827
Co ×2 at 0.1538 0.5000 0.5225
Co ×2 at 0.8270 0.5000 0.9841
Sb ×2 at 0.3295 0.5000 0.7849
Sb ×4 at 0.9153 0.7475 0.2842
O ×4 at 0.0757 0.7648 0.3923
O ×2 at 0.0150 0.5000 0.6696
O ×2 at 0.1675 0.5000 0.8950
O ×2 at 0.4969 0.5000 0.6875
O ×2 at 0.4990 0.5000 0.1799
O ×4 at 0.2413 0.7241 0.6663
O ×2 at 0.6575 0.5000 0.8931
O ×2 at 0.3455 0.5000 0.3967
O ×4 at 0.7596 0.7280 0.1717
O ×2 at 0.8341 0.5000 0.3959
O ×4 at 0.9192 0.7678 0.8986
O ×2 at 0.9867 0.5000 0.1696
Volume 299.3 Å³ per formula unit, formation energy -1251 kcal/mol

### Li4Co3Cr3Sn2O16
Space group P1 (No. 1), 28 atoms in the conventional cell
Cell: a = 5.680 Å, b = 5.727 Å, c = 9.496 Å, α = 90.45 °, β = 90.73 °, γ = 119.63 °
Li ×1 at 0.6699 0.3395 0.8924
Li ×1 at 0.0048 0.0029 0.9927
Li ×1 at 0.9974 0.9995 0.4953
Li ×1 at 0.3384 0.6690 0.3962
Cr ×1 at 0.8361 0.1799 0.2190
Cr ×1 at 0.8307 0.6588 0.2140
Cr ×1 at 0.6510 0.8348 0.7177
Co ×1 at 0.3398 0.1677 0.2143
Co ×1 at 0.1687 0.3369 0.7141
Co ×1 at 0.1740 0.8314 0.7136
Sn ×1 at 0.6580 0.3322 0.4953
Sn ×1 at 0.3299 0.6632 0.9916
O ×1 at 0.8359 0.1575 0.6021
O ×1 at 0.9716 0.4762 0.3401
O ×1 at 0.6621 0.3162 0.1067
O ×1 at 0.0053 0.0088 0.3078
O ×1 at 0.0010 0.0004 0.8051
O ×1 at 0.8401 0.6857 0.6027
O ×1 at 0.5150 0.0322 0.3355
O ×1 at 0.5132 0.4791 0.3352
O ×1 at 0.6836 0.8452 0.1005
O ×1 at 0.3120 0.1533 0.6036
O ×1 at 0.4833 0.5169 0.8352
O ×1 at 0.4895 0.9733 0.8378
O ×1 at 0.3338 0.6582 0.6077
O ×1 at 0.1605 0.3193 0.1020
O ×1 at 0.0355 0.5207 0.8291
O ×1 at 0.1588 0.8407 0.1005
Volume 268.5 Å³ per formula unit, formation energy -1257 kcal/mol

### Li4Co2Cr3Ti3O16
Space group P1 (No. 1), 28 atoms in the conventional cell
Cell: a = 5.757 Å, b = 5.775 Å, c = 9.217 Å, α = 89.98 °, β = 89.57 °, γ = 60.30 °
Li ×1 at 0.6609 0.6743 0.1083
Li ×1 at 0.9927 0.9859 0.0067
Li ×1 at 0.9913 0.0050 0.5022
Li ×1 at 0.3356 0.3298 0.6055
Ti ×1 at 0.8344 0.3345 0.7916
Ti ×1 at 0.3381 0.8285 0.7874
Ti ×1 at 0.1601 0.1842 0.2828
Cr ×1 at 0.8297 0.8279 0.7850
Cr ×1 at 0.6564 0.1729 0.2858
Cr ×1 at 0.1714 0.6683 0.2966
Co ×1 at 0.6730 0.6597 0.5183
Co ×1 at 0.3343 0.3384 0.0204
O ×1 at 0.8378 0.3336 0.4000
O ×1 at 0.5252 0.5192 0.6564
O ×1 at 0.6631 0.6642 0.8997
O ×1 at 0.0029 0.9998 0.6878
O ×1 at 0.0037 0.9991 0.1916
O ×1 at 0.3397 0.8237 0.3957
O ×1 at 0.9583 0.5176 0.6552
O ×1 at 0.5227 0.9533 0.6537
O ×1 at 0.1679 0.1676 0.8983
O ×1 at 0.8452 0.8203 0.3952
O ×1 at 0.4751 0.0475 0.1540
O ×1 at 0.0427 0.4870 0.1572
O ×1 at 0.3284 0.3331 0.4001
O ×1 at 0.6664 0.1733 0.8999
O ×1 at 0.4696 0.4859 0.1590
O ×1 at 0.1738 0.6651 0.8979
Volume 266.2 Å³ per formula unit, formation energy -1550 kcal/mol

### Li4Co2Cr3Ti3O16
Space group P1 (No. 1), 28 atoms in the conventional cell
Cell: a = 5.793 Å, b = 5.803 Å, c = 9.444 Å, α = 88.52 °, β = 89.27 °, γ = 60.10 °
Li ×1 at 0.6647 0.6722 0.8944
Li ×1 at 0.0155 0.9927 0.9931
Li ×1 at 0.9979 0.0162 0.4965
Li ×1 at 0.3410 0.3184 0.3981
Ti ×1 at 0.8091 0.3314 0.2112
Ti ×1 at 0.8572 0.8007 0.2199
Ti ×1 at 0.6451 0.1910 0.7252
Cr ×1 at 0.3451 0.8326 0.2133
Cr ×1 at 0.1656 0.1769 0.7129
Cr ×1 at 0.1486 0.6759 0.7050
Co ×1 at 0.6644 0.6625 0.4919
Co ×1 at 0.3197 0.3336 0.9908
O ×1 at 0.8314 0.3367 0.5989
O ×1 at 0.9753 0.5023 0.3349
O ×1 at 0.6785 0.6638 0.1040
O ×1 at 0.0043 0.9939 0.3122
O ×1 at 0.9919 0.0034 0.8094
O ×1 at 0.8393 0.8377 0.6034
O ×1 at 0.5220 0.5074 0.3353
O ×1 at 0.5314 0.9491 0.3414
O ×1 at 0.6782 0.1611 0.1002
O ×1 at 0.3195 0.8351 0.6064
O ×1 at 0.4787 0.0391 0.8372
O ×1 at 0.4738 0.4901 0.8371
O ×1 at 0.3344 0.3419 0.6030
O ×1 at 0.1643 0.1676 0.0989
O ×1 at 0.0357 0.4914 0.8320
O ×1 at 0.1674 0.6749 0.1013
Volume 275.1 Å³ per formula unit, formation energy -1542 kcal/mol

### MgCo2CrO6
Space group Cm (No. 8), 20 atoms in the conventional cell
Cell: a = 12.353 Å, b = 2.840 Å, c = 5.659 Å, β = 104.00 °
Mg ×2 at 0.0004 0.0000 0.5040
Cr ×2 at 0.1798 0.5000 0.3126
Co ×2 at 0.4969 0.5000 0.0022
Co ×2 at 0.3275 0.0000 0.6872
O ×2 at 0.0113 0.5000 0.2406
O ×2 at 0.1694 0.0000 0.5492
O ×2 at 0.3413 0.5000 0.9083
O ×2 at 0.1586 0.0000 0.0973
O ×2 at 0.3327 0.5000 0.4570
O ×2 at 0.4860 0.0000 0.7686
Volume 96.3 Å³ per formula unit, formation energy -411 kcal/mol

### MgCo2CrO6
Space group C2/m (No. 12), 20 atoms in the conventional cell
Cell: a = 12.186 Å, b = 2.851 Å, c = 5.858 Å, β = 104.19 °
Mg ×2 at 0.0000 0.5000 0.5000
Cr ×2 at 0.0000 0.5000 0.0000
Co ×4 at 0.3264 0.5000 0.6758
O ×4 at 0.8379 0.5000 0.8843
O ×4 at 0.0096 0.0000 0.2429
O ×4 at 0.1702 0.5000 0.5422
Volume 98.7 Å³ per formula unit, formation energy -409 kcal/mol

### MgCo3CrO8
Space group C2/m (No. 12), 26 atoms in the conventional cell
Cell: a = 9.511 Å, b = 5.742 Å, c = 5.568 Å, β = 123.93 °
Mg ×2 at 0.0000 0.0000 0.5000
Cr ×2 at 0.5000 0.0000 0.5000
Co ×4 at 0.7500 0.2500 0.0000
Co ×2 at 0.5000 0.0000 0.0000
O ×4 at 0.2588 0.0000 0.7881
O ×8 at 0.4885 0.7705 0.2402
O ×4 at 0.2630 0.0000 0.2327
Volume 126.2 Å³ per formula unit, formation energy -474 kcal/mol